Crystal structures (computed, ±1.2 kcal/mol per atom)

### YErFe14B
Space group P4_2/mnm (No. 136), 68 atoms in the conventional cell
Cell: a = 8.693 Å, c = 11.920 Å
Y ×4 at 0.2320 0.7680 0.5000; neighbours 16 Fe at 2.99–3.17 Å, 2 B at 3.24 Å, 2 Er at 3.75 Å
Er ×4 at 0.6449 0.6449 0.5000; neighbours 1 B at 2.82 Å, 16 Fe at 3.02–3.33 Å, 1 Er at 3.56 Å, 2 Y at 3.75 Å
Fe ×16 at 0.9337 0.7246 0.3724; neighbours 1 B at 2.07 Å, 10 Fe at 2.43–3.04 Å, 1 Er at 3.02 Å, 1 Y at 3.03 Å
Fe ×16 at 0.1414 0.5369 0.3259; neighbours 10 Fe at 2.35–2.62 Å, 1 Y at 2.99 Å, 1 Er at 3.20 Å
Fe ×8 at 0.1824 0.8176 0.2535; neighbours 12 Fe at 2.61–2.77 Å, 1 Y at 3.00 Å, 1 Er at 3.06 Å
Fe ×8 at 0.4027 0.5973 0.3007; neighbours 9 Fe at 2.35–2.77 Å, 1 Y at 3.17 Å, 2 Er at 3.20 Å
Fe ×4 at 0.5000 0.5000 0.1160; neighbours 2 B at 2.07 Å, 9 Fe at 2.47–2.77 Å, 2 Y at 3.17 Å
Fe ×4 at 0.0000 0.5000 0.5000; neighbours 8 Fe at 2.43–2.54 Å, 2 Y at 3.08 Å, 2 Er at 3.33 Å
B ×4 at 0.8742 0.8742 0.5000; neighbours 6 Fe at 2.07 Å, 1 Er at 2.82 Å, 2 Y at 3.24 Å
Volume 225.2 Å³ per formula unit, formation energy -28 kcal/mol
Same arrangement of atoms: PrErFe14B, PrNdFe14B, DyTmFe14B, NdYCo14B

### BaNbNO2
Space group P4mm (No. 99), 5 atoms in the conventional cell
Cell: a = 4.052 Å, c = 4.345 Å
Ba ×1 at 0.5000 0.5000 0.9688; neighbours 8 O at 2.81–3.14 Å, 4 N at 2.88 Å
Nb ×1 at 0.0000 0.0000 0.4532; neighbours 2 N at 1.80–2.54 Å, 4 O at 2.05 Å
N ×1 at 0.0000 0.0000 0.0379; neighbours 2 Nb at 1.80–2.54 Å, 4 Ba at 2.88 Å
O ×2 at 0.5000 0.0000 0.5200; neighbours 2 Nb at 2.05 Å, 4 Ba at 2.81–3.14 Å
Volume 71.4 Å³ per formula unit, formation energy -287 kcal/mol
Same arrangement of atoms: EuNbNO2, EuTaNO2, BaTaNO2

### Li2CoP2O7
Space group P2_1/c (No. 14), 48 atoms in the conventional cell
Cell: a = 8.218 Å, b = 5.025 Å, c = 14.151 Å, β = 117.59 °
Li ×4 at 0.5083 0.1876 0.5733; neighbours 4 O at 1.85–1.95 Å
Li ×4 at 0.9238 0.1751 0.7927; neighbours 5 O at 2.00–2.37 Å
Co ×4 at 0.2289 0.6926 0.4968; neighbours 5 O at 1.97–2.22 Å
P ×4 at 0.3142 0.2978 0.3452; neighbours 4 O at 1.50–1.60 Å
P ×4 at 0.8036 0.6912 0.8801; neighbours 4 O at 1.51–1.61 Å
O ×4 at 0.1548 0.1233 0.3282; neighbours 1 P at 1.50 Å, 2 Li at 2.00–2.14 Å
O ×4 at 0.7161 0.0892 0.1384; neighbours 1 P at 1.52 Å, 2 Li at 1.89–2.37 Å, 1 Co at 2.22 Å
O ×4 at 0.5026 0.8056 0.5669; neighbours 1 P at 1.53 Å, 2 Li at 1.92–1.95 Å, 1 Co at 2.07 Å
O ×4 at 0.7127 0.6823 0.4412; neighbours 1 P at 1.52 Å, 1 Li at 1.85 Å, 1 Co at 2.04 Å
O ×4 at 0.1666 0.6055 0.1012; neighbours 1 P at 1.51 Å, 1 Co at 2.04 Å, 1 Li at 2.25 Å
O ×4 at 0.3472 0.2757 0.2425; neighbours 2 P at 1.60 Å
O ×4 at 0.9685 0.8485 0.8914; neighbours 1 P at 1.51 Å, 1 Co at 1.97 Å, 1 Li at 2.07 Å
Volume 129.5 Å³ per formula unit, formation energy -668 kcal/mol

### Ba3MgMn3O9
Space group Cm (No. 8), 32 atoms in the conventional cell
Cell: a = 10.578 Å, b = 5.538 Å, c = 7.690 Å, β = 107.45 °
Ba ×2 at 0.2162 0.5000 0.2871; neighbours 10 O at 2.64–3.33 Å
Ba ×2 at 0.2830 0.0000 0.7103; neighbours 10 O at 2.60–3.27 Å
Ba ×2 at 0.4995 0.5000 0.9976; neighbours 11 O at 2.77–3.57 Å
Mg ×2 at 0.0025 0.0000 0.5063; neighbours 4 O at 1.95–1.98 Å
Mn ×2 at 0.1271 0.5000 0.8461; neighbours 6 O at 1.87–2.04 Å, 1 Mn at 2.62 Å
Mn ×2 at 0.3648 0.0000 0.1431; neighbours 6 O at 2.10–2.23 Å, 1 Mn at 2.67 Å
Mn ×2 at 0.4989 0.0000 0.4972; neighbours 6 O at 1.88–2.02 Å, 2 Mn at 2.62–2.67 Å
O ×2 at 0.0084 0.5000 0.9936; neighbours 2 Mn at 1.93–2.16 Å, 4 Ba at 2.64–2.77 Å
O ×4 at 0.2369 0.7389 0.9839; neighbours 2 Mn at 1.87–2.10 Å, 4 Ba at 2.71–3.05 Å
O ×4 at 0.0094 0.2539 0.3331; neighbours 2 Mn at 1.88–2.23 Å, 1 Mg at 1.95 Å, 3 Ba at 2.69–3.33 Å
O ×2 at 0.3132 0.0000 0.3867; neighbours 2 Mn at 1.89–2.10 Å, 3 Ba at 2.60–2.97 Å
O ×2 at 0.1935 0.5000 0.6373; neighbours 2 Mn at 1.94–2.02 Å, 4 Ba at 2.77–3.57 Å
O ×4 at 0.0002 0.7388 0.6803; neighbours 2 Mn at 1.93–2.04 Å, 1 Mg at 1.98 Å, 3 Ba at 2.72–3.27 Å
Volume 214.9 Å³ per formula unit, formation energy -917 kcal/mol

### Na6Mg4Nb20Si21S15O144
Space group P1 (No. 1), 210 atoms in the conventional cell
Cell: a = 8.753 Å, b = 15.101 Å, c = 22.233 Å, α = 89.70 °, β = 89.83 °, γ = 89.92 °
Na: neighbours 5 to 6 O at 2.26–2.85 Å
Mg: neighbours 6 O at 1.91–2.32 Å
Nb: neighbours 6 O at 1.81–2.24 Å
Si: neighbours 4 O at 1.54–1.71 Å
S: neighbours 4 O at 1.43–1.52 Å
O: neighbours 0 to 1 S at 1.43–1.52 Å, 0 to 1 Mg at 1.91–2.32 Å, 0 to 1 Si at 1.54–1.71 Å, 0 to 1 Nb at 1.81–2.24 Å, 0 to 1 Na at 2.26–2.85 Å
Volume 2938.7 Å³ per formula unit, formation energy -12197 kcal/mol

### AlH6
Space group P1 (No. 1), 14 atoms in the conventional cell
Cell: a = 2.881 Å, b = 5.054 Å, c = 13.381 Å, α = 89.71 °, β = 88.76 °, γ = 74.23 °
Al ×1 at 0.4070 0.2437 0.0475; neighbours 4 H at 1.57–1.73 Å
Al ×1 at 0.6634 0.7567 0.5475; neighbours 4 H at 1.57–1.73 Å
H ×1 at 0.8436 0.3043 0.7691
H ×1 at 0.2052 0.7539 0.2220
H ×1 at 0.8458 0.3599 0.1058; neighbours 2 Al at 1.73 Å
H ×1 at 0.9694 0.2453 0.7218
H ×1 at 0.3565 0.3787 0.9413; neighbours 1 Al at 1.57 Å
H ×1 at 0.1277 0.6949 0.2685
H ×1 at 0.5073 0.0753 0.5676; neighbours 1 Al at 1.57 Å
H ×1 at 0.7401 0.6212 0.4413; neighbours 1 Al at 1.57 Å
H ×1 at 0.4380 0.2025 0.3472
H ×1 at 0.2128 0.6408 0.6058; neighbours 2 Al at 1.73 Å
H ×1 at 0.6294 0.7976 0.8472
H ×1 at 0.5538 0.9252 0.0676; neighbours 1 Al at 1.57 Å
Volume 93.7 Å³ per formula unit, formation energy 70 kcal/mol

Crystal structures (±3 kJ/mol per atom)

Li3V3P8O29
Space group P1 (No. 1), 86 atoms in the conventional cell
Cell: a = 9.490 Å, b = 9.569 Å, c = 14.197 Å, α = 86.89 °, β = 87.65 °, γ = 60.61 °
Li: neighbours 3 to 5 O at 1.83–2.40 Å
V: neighbours 6 O at 1.71–2.04 Å
P: neighbours 4 O at 1.45–1.64 Å
O: neighbours 1 to 2 P at 1.45–1.64 Å, 0 to 2 Li at 1.83–2.40 Å, 0 to 1 V at 1.71–2.04 Å
Volume 560.7 Å³ per formula unit, formation energy -9758 kJ/mol

PbAlBO4
Space group Pnma (No. 62), 28 atoms in the conventional cell
Cell: a = 6.950 Å, b = 5.718 Å, c = 8.001 Å
Al ×4 at 0.0000 0.0000 0.0000
B ×4 at 0.2286 0.7500 0.2583
Pb ×4 at 0.5658 0.2500 0.1383
O ×8 at 0.6727 0.9574 0.3148
O ×4 at 0.6003 0.7500 0.6122
O ×4 at 0.8356 0.7500 0.0973
Volume 79.5 Å³ per formula unit, formation energy -1753 kJ/mol

BeP2O6
Space group P2_1/c (No. 14), 36 atoms in the conventional cell
Cell: a = 4.813 Å, b = 12.795 Å, c = 7.234 Å, β = 113.29 °
Be ×4 at 0.8669 0.9334 0.7383
P ×4 at 0.4813 0.8685 0.3296
P ×4 at 0.4724 0.6500 0.4210
O ×4 at 0.6757 0.2380 0.6495
O ×4 at 0.7393 0.6393 0.3696
O ×4 at 0.2305 0.5705 0.3404
O ×4 at 0.4053 0.1570 0.8426
O ×4 at 0.7575 0.6134 0.0134
O ×4 at 0.2387 0.9476 0.2646
Volume 102.3 Å³ per formula unit, formation energy -2299 kJ/mol

SrMn2BiO6
Space group I4mm (No. 107), 20 atoms in the conventional cell
Cell: a = 5.446 Å, c = 7.735 Å
Sr ×2 at 0.0000 0.0000 0.0288
Mn ×4 at 0.5000 0.0000 0.2846
Bi ×2 at 0.0000 0.0000 0.4841
O ×8 at 0.2378 0.2378 0.3023
O ×4 at 0.5000 0.0000 0.0416
Volume 114.7 Å³ per formula unit, formation energy -1997 kJ/mol